Relaxed crystal structure (computed, from a machine-learned potential, ±0.03 eV/atom)

MgCu2GeS4
Space group Pmn2_1 (No. 31), 16 atoms in the conventional cell
Cell: a = 7.610 Å, b = 6.498 Å, c = 6.221 Å
Mg ×2; neighbours 4 S at 2.42–2.45 Å
Cu ×4; neighbours 4 S at 2.30–2.33 Å
Ge ×2; neighbours 4 S at 2.22 Å
S ×4; neighbours 1 Ge at 2.22 Å, 2 Cu at 2.30–2.33 Å, 1 Mg at 2.45 Å
S ×2; neighbours 1 Ge at 2.22 Å, 2 Cu at 2.30 Å, 1 Mg at 2.42 Å
S ×2; neighbours 1 Ge at 2.22 Å, 2 Cu at 2.32 Å, 1 Mg at 2.45 Å
Volume 153.8 Å³ per formula unit, formation energy -0.783 eV/atom